Reaction energies between solids at 0 K (computed, machine-learned potential)

2 Na3N + La2S3 → 3 Na2S + 2 LaN   -6.38 ± 0.4 eV
4 Ag3N + 3 ZrS2 → 6 Ag2S + Zr3N4   -11.16 ± 0.9 eV
3 BaO + 2 GaBr3 → 3 BaBr2 + Ga2O3   -9.70 ± 0.2 eV

---

Na3N + 3 KBr = 3 NaBr + K3N
Formation energies (kJ/mol): Na3N 79; KBr -387; NaBr -355; K3N 186.
ΔE = 3×(-355) + 1×(186) − 1×(79) − 3×(-387) = 203 ± 30 kJ/mol

2 CdI2 + HfTe2 = 2 CdTe + HfI4
Formation energies (kJ/mol): CdI2 -205.5; HfTe2 -286.6; CdTe -102.5; HfI4 -496.3.
ΔE = 2×(-102.5) + 1×(-496.3) − 2×(-205.5) − 1×(-286.6) ≈ -4 ± 30 kJ/mol

2 LiCl + K2S = Li2S + 2 KCl
Formation energies (kJ/mol): LiCl -410; K2S -363; Li2S -447; KCl -437.
ΔE = 1×(-447) + 2×(-437) − 2×(-410) − 1×(-363) = -138 ± 15 kJ/mol

---

2 NaF + ZnTe = Na2Te + ZnF2   1.82 ± 0.18 eV
ZrO2 + HfBr4 = ZrBr4 + HfO2   -0.11 ± 0.13 eV
Cd3N2 + La2Te3 = 3 CdTe + 2 LaN   -2.06 ± 0.3 eV

---

3 SrS + 2 YCl3 ⟶ 3 SrCl2 + Y2S3
Formation energies (kJ/mol): SrS -479.6; YCl3 -1017.9; SrCl2 -837.4; Y2S3 -1175.5.
ΔE = 3×(-837.4) + 1×(-1175.5) − 3×(-479.6) − 2×(-1017.9) ≈ -213 ± 30 kJ/mol

BaTe + CdF2 ⟶ BaF2 + CdTe
Formation energies (kJ/mol): BaTe -405.509; CdF2 -705.433; BaF2 -1213.900; CdTe -102.529.
ΔE = 1×(-1213.900) + 1×(-102.529) − 1×(-405.509) − 1×(-705.433) ≈ -205 ± 14 kJ/mol